## Relaxed crystal structures (computed, from a machine-learned potential, ±0.9 kcal/mol per atom)

LiSmMo2O8
Space group P2/c (No. 13), 24 atoms in the conventional cell
Cell: a = 4.978 Å, b = 5.816 Å, c = 10.829 Å, β = 111.33 °
Li ×2; neighbours 4 O at 2.05–2.07 Å
Sm ×2; neighbours 8 O at 2.24–2.70 Å
Mo ×4; neighbours 6 O at 1.75–2.36 Å
O ×4; neighbours 2 Mo at 1.97–2.08 Å, 1 Sm at 2.24 Å
O ×4; neighbours 1 Mo at 1.76 Å, 1 Sm at 2.31 Å
O ×4; neighbours 2 Mo at 1.83–2.36 Å, 1 Li at 2.05 Å, 1 Sm at 2.70 Å
O ×4; neighbours 1 Mo at 1.75 Å, 1 Li at 2.07 Å, 1 Sm at 2.51 Å
Volume 146.0 Å³ per formula unit, formation energy -696 kcal/mol

---

LiSm4Mo4O14
Space group R3m (No. 160), 69 atoms in the conventional cell
Cell: a = 7.403 Å, c = 17.842 Å
Li ×3; neighbours 4 O at 1.89–2.26 Å
Sm ×9; neighbours 8 O at 2.24–2.59 Å
Sm ×3; neighbours 8 O at 2.22–2.60 Å
Mo ×3; neighbours 6 O at 2.03–2.08 Å
Mo ×9; neighbours 6 O at 2.01–2.08 Å
O ×9; neighbours 1 Li at 1.89 Å, 2 Mo at 2.08 Å, 2 Sm at 2.56–2.60 Å
O ×9; neighbours 2 Mo at 2.05 Å, 2 Sm at 2.41–2.44 Å
O ×3; neighbours 4 Sm at 2.22–2.24 Å
O ×9; neighbours 2 Mo at 2.01–2.03 Å, 2 Sm at 2.59 Å
O ×9; neighbours 2 Mo at 2.03–2.08 Å, 2 Sm at 2.45 Å
O ×3; neighbours 4 Sm at 2.26–2.36 Å, 1 Li at 2.26 Å
Volume 282.3 Å³ per formula unit, formation energy -1432 kcal/mol

---

Li2U5MoO19
Space group P2_1/c (No. 14), 108 atoms in the conventional cell
Cell: a = 7.915 Å, b = 19.948 Å, c = 10.064 Å, β = 91.15 °
Li ×4; neighbours 4 O at 1.90–1.92 Å
Li ×4; neighbours 5 O at 2.01–2.18 Å
U ×4; neighbours 7 O at 1.79–2.47 Å
U ×4; neighbours 7 O at 1.88–2.56 Å
U ×4; neighbours 7 O at 1.87–2.48 Å
U ×4; neighbours 7 O at 1.79–2.59 Å
U ×2; neighbours 6 O at 1.86–2.38 Å
U ×2; neighbours 6 O at 1.82–2.38 Å
Mo ×4; neighbours 5 O at 1.70–2.13 Å
O ×4; neighbours 1 U at 1.86 Å, 2 Li at 1.92–2.18 Å
O ×4; neighbours 3 U at 1.95–2.59 Å
O ×4; neighbours 1 Mo at 1.76 Å, 1 U at 2.40 Å
O ×4; neighbours 1 U at 1.80 Å, 1 Li at 1.92 Å
O ×4; neighbours 1 Li at 2.04 Å, 2 U at 2.07–2.13 Å
O ×4; neighbours 3 U at 1.95–2.52 Å
O ×4; neighbours 3 U at 2.16–2.47 Å
O ×4; neighbours 3 U at 2.14–2.41 Å
O ×4; neighbours 2 Mo at 1.95–2.13 Å, 1 U at 2.28 Å
O ×4; neighbours 1 U at 1.82 Å, 1 Li at 1.90 Å
O ×4; neighbours 1 Mo at 1.70 Å, 1 Li at 2.02 Å
O ×4; neighbours 2 U at 1.87–2.38 Å
O ×4; neighbours 3 U at 2.21–2.40 Å
O ×4; neighbours 1 Mo at 1.83 Å, 2 U at 2.48–2.56 Å
O ×4; neighbours 1 U at 1.79 Å, 1 Li at 1.92 Å
O ×4; neighbours 1 U at 1.79 Å, 1 Li at 2.04 Å
O ×4; neighbours 1 U at 1.79 Å, 1 Li at 2.01 Å
O ×4; neighbours 2 U at 1.88–2.38 Å
O ×4; neighbours 3 U at 2.13–2.22 Å
Volume 397.1 Å³ per formula unit, formation energy -1860 kcal/mol

---

LiY5Mo2O12
Space group P-1 (No. 2), 20 atoms in the conventional cell
Cell: a = 5.723 Å, b = 6.757 Å, c = 7.414 Å, α = 74.05 °, β = 89.97 °, γ = 64.95 °
Li ×1; neighbours 6 O at 2.18–2.28 Å
Y ×1; neighbours 6 O at 2.17–2.28 Å
Y ×2; neighbours 7 O at 2.22–2.41 Å
Y ×2; neighbours 7 O at 2.31–2.37 Å
Mo ×2; neighbours 6 O at 1.91–2.21 Å, 1 Mo at 2.42 Å
O ×2; neighbours 2 Mo at 2.16–2.21 Å, 2 Y at 2.28–2.37 Å, 1 Li at 2.28 Å
O ×2; neighbours 2 Mo at 1.91–2.02 Å, 1 Y at 2.17 Å
O ×2; neighbours 1 Li at 2.18 Å, 4 Y at 2.27–2.37 Å
O ×2; neighbours 1 Li at 2.20 Å, 4 Y at 2.28–2.35 Å
O ×2; neighbours 1 Mo at 1.98 Å, 3 Y at 2.22–2.41 Å
O ×2; neighbours 1 Mo at 1.96 Å, 3 Y at 2.23–2.36 Å
Volume 247.5 Å³ per formula unit, formation energy -1524 kcal/mol

---

LiYMo2O8
Space group I-4 (No. 82), 24 atoms in the conventional cell
Cell: a = 5.108 Å, c = 11.007 Å
Li ×2; neighbours 8 O at 2.37–2.40 Å
Y ×2; neighbours 8 O at 2.34–2.36 Å
Mo ×2; neighbours 4 O at 1.77 Å
Mo ×2; neighbours 4 O at 1.78 Å
O ×8; neighbours 1 Mo at 1.77 Å, 1 Y at 2.34 Å, 1 Li at 2.40 Å
O ×8; neighbours 1 Mo at 1.78 Å, 1 Y at 2.36 Å, 1 Li at 2.37 Å
Volume 143.6 Å³ per formula unit, formation energy -705 kcal/mol
Same arrangement of atoms: KCeMo2O8, AgYbMo2O8, NaCeMo2O8, NaNdMo2O8

---

LiY5Mo2O12
Space group Cm (No. 8), 40 atoms in the conventional cell
Cell: a = 12.458 Å, b = 5.652 Å, c = 7.488 Å, β = 108.10 °
Li ×2; neighbours 5 O at 1.82–2.38 Å
Y ×2; neighbours 6 O at 2.16–2.38 Å
Y ×2; neighbours 7 O at 2.26–2.69 Å
Y ×2; neighbours 7 O at 2.21–2.41 Å
Y ×2; neighbours 7 O at 2.31–2.37 Å
Y ×2; neighbours 7 O at 2.28–2.37 Å
Mo ×4; neighbours 6 O at 1.95–2.12 Å, 1 Mo at 2.41 Å
O ×2; neighbours 2 Mo at 2.12 Å, 2 Y at 2.26–2.33 Å
O ×2; neighbours 2 Mo at 2.11 Å, 2 Y at 2.21–2.37 Å
O ×2; neighbours 1 Li at 1.82 Å, 2 Mo at 2.01 Å, 1 Y at 2.19 Å
O ×2; neighbours 2 Mo at 1.95 Å, 1 Y at 2.16 Å
O ×4; neighbours 4 Y at 2.26–2.32 Å
O ×4; neighbours 4 Y at 2.29–2.38 Å, 1 Li at 2.38 Å
O ×4; neighbours 1 Mo at 1.97 Å, 1 Li at 2.05 Å, 3 Y at 2.31–2.69 Å
O ×4; neighbours 1 Mo at 1.97 Å, 3 Y at 2.28–2.41 Å
Volume 250.6 Å³ per formula unit, formation energy -1501 kcal/mol

---

Li2Mo3S4
Space group P1 (No. 1), 18 atoms in the conventional cell
Cell: a = 6.623 Å, b = 6.635 Å, c = 6.648 Å, α = 94.82 °, β = 95.55 °, γ = 93.96 °
Li ×1; neighbours 4 S at 2.46–2.51 Å
Li ×1; neighbours 4 S at 2.41–2.44 Å
Li ×1; neighbours 4 S at 2.38–2.48 Å
Li ×1; neighbours 4 S at 2.35–2.55 Å
Mo ×1; neighbours 5 S at 2.46–2.61 Å, 4 Mo at 2.64 Å
Mo ×1; neighbours 5 S at 2.46–2.61 Å, 4 Mo at 2.64 Å
Mo ×1; neighbours 5 S at 2.46–2.58 Å, 4 Mo at 2.64 Å
Mo ×1; neighbours 5 S at 2.46–2.58 Å, 4 Mo at 2.64 Å
Mo ×1; neighbours 5 S at 2.45–2.61 Å, 4 Mo at 2.64–2.66 Å
Mo ×1; neighbours 5 S at 2.45–2.61 Å, 4 Mo at 2.64–2.66 Å
S ×1; neighbours 1 Li at 2.38 Å, 4 Mo at 2.46–2.61 Å
S ×1; neighbours 2 Li at 2.37–2.46 Å, 4 Mo at 2.46–2.58 Å
S ×1; neighbours 3 Mo at 2.47–2.49 Å, 3 Li at 2.48–2.54 Å
S ×1; neighbours 2 Li at 2.44–2.51 Å, 4 Mo at 2.47–2.61 Å
S ×1; neighbours 2 Li at 2.41–2.48 Å, 4 Mo at 2.46–2.61 Å
S ×1; neighbours 2 Li at 2.41–2.47 Å, 3 Mo at 2.45–2.49 Å
S ×1; neighbours 2 Li at 2.35–2.43 Å, 4 Mo at 2.45–2.58 Å
S ×1; neighbours 2 Li at 2.41–2.55 Å, 4 Mo at 2.47–2.61 Å
Volume 144.4 Å³ per formula unit, formation energy -220 kcal/mol

---

LiMo6S8
Space group R-3 (No. 148), 45 atoms in the conventional cell
Cell: a = 9.219 Å, c = 10.830 Å
Li ×3; neighbours 2 S at 2.39 Å
Mo ×18; neighbours 5 S at 2.42–2.47 Å, 4 Mo at 2.68–2.81 Å
S ×6; neighbours 1 Li at 2.39 Å, 3 Mo at 2.42 Å
S ×18; neighbours 4 Mo at 2.42–2.47 Å
Volume 265.7 Å³ per formula unit, formation energy -290 kcal/mol
Same arrangement of atoms: LiMo6Se8, CdMo6S8, CuMo6Se8